# Crystal structure (calculated, ±0.03 eV per atom)

### SiO2
Space group Pmn2_1 (No. 31), 36 atoms in the conventional cell
Cell: a = 13.972 Å, b = 8.443 Å, c = 4.778 Å
Si ×4 at 0.2983 0.0733 0.4006; neighbours 4 O at 1.61 Å
Si ×4 at 0.2026 0.5745 0.1462; neighbours 4 O at 1.61 Å
Si ×2 at 0.0000 0.6466 0.2029; neighbours 4 O at 1.61–1.62 Å
Si ×2 at 0.5000 0.1416 0.2064; neighbours 4 O at 1.61 Å
O ×4 at 0.2242 0.0524 0.1451; neighbours 2 Si at 1.61 Å
O ×4 at 0.2764 0.5511 0.4006; neighbours 2 Si at 1.61 Å
O ×4 at 0.4054 0.0429 0.2854; neighbours 2 Si at 1.61 Å
O ×4 at 0.0955 0.5466 0.2658; neighbours 2 Si at 1.61 Å
O ×4 at 0.2872 0.2491 0.5245; neighbours 2 Si at 1.61 Å
O ×2 at 0.0000 0.6929 0.8754; neighbours 2 Si at 1.61 Å
O ×2 at 0.0000 0.8111 0.3787; neighbours 2 Si at 1.62 Å
Volume 47.0 Å³ per formula unit, formation energy -9.44 eV per formula unit